Relaxed crystal structure (computed, from a machine-learned potential, ±0.7 kcal/mol per atom)

Sr2MgLa2Ti3O12
Space group P1 (No. 1), 20 atoms in the conventional cell
Cell: a = 5.517 Å, b = 5.536 Å, c = 7.787 Å, α = 90.05 °, β = 90.07 °, γ = 90.03 °
Sr ×1 at 0.5128 0.4992 0.2444; neighbours 12 O at 2.50–3.09 Å
Sr ×1 at 0.9894 0.9979 0.7566; neighbours 12 O at 2.49–3.06 Å
La ×1 at 0.0240 0.0093 0.2372; neighbours 12 O at 2.44–3.23 Å
La ×1 at 0.4874 0.5031 0.7629; neighbours 12 O at 2.42–3.21 Å
Mg ×1 at 0.5024 0.0006 0.9992; neighbours 6 O at 2.02–2.06 Å
Ti ×1 at 0.0055 0.5032 0.5016; neighbours 6 O at 1.90–2.02 Å
Ti ×1 at 0.5093 0.0020 0.4984; neighbours 6 O at 1.88–2.06 Å
Ti ×1 at 0.9985 0.5012 0.0006; neighbours 6 O at 1.91–2.01 Å
O ×1 at 0.7784 0.2364 0.0335; neighbours 1 Ti at 1.92 Å, 1 Mg at 2.02 Å, 2 La at 2.44–3.03 Å, 2 Sr at 2.64–2.78 Å
O ×1 at 0.2587 0.2642 0.4711; neighbours 2 Ti at 1.94–2.02 Å, 2 Sr at 2.60–3.06 Å, 2 La at 2.64–2.91 Å
O ×1 at 0.2323 0.7572 0.5345; neighbours 2 Ti at 1.90–2.06 Å, 2 Sr at 2.56–3.09 Å, 2 La at 2.67–2.94 Å
O ×1 at 0.7350 0.7213 0.9711; neighbours 1 Ti at 1.91 Å, 1 Mg at 2.02 Å, 2 La at 2.44–3.06 Å, 2 Sr at 2.67–2.75 Å
O ×1 at 0.2294 0.7544 0.9700; neighbours 1 Ti at 1.91 Å, 1 Mg at 2.04 Å, 2 Sr at 2.52–3.00 Å, 2 La at 2.56–2.76 Å
O ×1 at 0.7257 0.7240 0.5309; neighbours 2 Ti at 1.96–1.98 Å, 2 La at 2.55–3.23 Å, 2 Sr at 2.74–2.81 Å
O ×1 at 0.7729 0.2260 0.4631; neighbours 2 Ti at 1.93–2.02 Å, 2 La at 2.54–3.21 Å, 2 Sr at 2.69–2.87 Å
O ×1 at 0.2573 0.2715 0.0253; neighbours 1 Ti at 1.92 Å, 1 Mg at 2.03 Å, 2 Sr at 2.54–2.97 Å, 2 La at 2.55–2.73 Å
O ×1 at 0.9977 0.5658 0.2543; neighbours 2 Ti at 1.96–2.01 Å, 2 La at 2.46–3.09 Å, 2 Sr at 2.70–2.87 Å
O ×1 at 0.4805 0.9490 0.2607; neighbours 1 Ti at 1.88 Å, 1 Mg at 2.06 Å, 2 Sr at 2.50–3.05 Å, 2 La at 2.55–3.02 Å
O ×1 at 0.9969 0.4466 0.7458; neighbours 2 Ti at 1.93–2.01 Å, 2 Sr at 2.49–3.05 Å, 2 La at 2.73–2.83 Å
O ×1 at 0.5059 0.0671 0.7389; neighbours 1 Ti at 1.91 Å, 1 Mg at 2.06 Å, 2 La at 2.42–3.13 Å, 2 Sr at 2.70–2.88 Å
Volume 237.9 Å³ per formula unit, formation energy -1627 kcal/mol